Relaxed crystal structure (calculated, ±0.03 eV per atom)

### NaNdC4O11
Space group P2/c (No. 13), 68 atoms in the conventional cell
Cell: a = 12.494 Å, b = 7.256 Å, c = 9.929 Å, β = 93.17 °
Na ×4 at 0.2054 0.7499 0.5671; neighbours 7 O at 2.29–2.87 Å
Nd ×4 at 0.2493 0.2499 0.6906; neighbours 8 O at 2.43–2.49 Å
C ×4 at 0.2294 0.6431 0.8721; neighbours 2 O at 1.25 Å, 1 C at 1.55 Å
C ×2 at 0.5000 0.1435 0.7500; neighbours 2 O at 1.25 Å, 1 C at 1.54 Å
C ×4 at 0.0139 0.2498 0.8269; neighbours 2 O at 1.25 Å, 1 C at 1.55 Å
C ×2 at 0.5000 0.3558 0.7500; neighbours 2 O at 1.25 Å, 1 C at 1.54 Å
C ×4 at 0.2294 0.1433 0.3720; neighbours 2 O at 1.25 Å, 1 C at 1.55 Å
O ×4 at 0.4182 0.2493 0.0321; neighbours 1 O at 1.20 Å, 1 Na at 2.70 Å
O ×4 at 0.2115 0.5663 0.7607; neighbours 1 C at 1.25 Å, 1 Na at 2.34 Å, 1 Nd at 2.45 Å
O ×4 at 0.4107 0.4324 0.7318; neighbours 1 C at 1.25 Å, 1 Nd at 2.43 Å
O ×4 at 0.4879 0.2523 0.4332; neighbours 1 O at 1.20 Å
O ×4 at 0.2113 0.0666 0.2606; neighbours 1 C at 1.25 Å, 1 Na at 2.34 Å, 1 Nd at 2.45 Å
O ×4 at 0.2480 0.4351 0.4839; neighbours 1 C at 1.26 Å, 1 Nd at 2.45 Å, 1 Na at 2.50 Å
O ×4 at 0.4106 0.0670 0.7320; neighbours 1 C at 1.25 Å, 1 Nd at 2.43 Å
O ×4 at 0.2481 0.0650 0.4838; neighbours 1 C at 1.26 Å, 1 Nd at 2.45 Å, 1 Na at 2.50 Å
O ×4 at 0.9976 0.7492 0.8105; neighbours 1 O at 1.21 Å, 1 Na at 2.87 Å
O ×4 at 0.9373 0.2497 0.9022; neighbours 1 C at 1.25 Å, 1 Nd at 2.46 Å
O ×4 at 0.1120 0.2500 0.8625; neighbours 1 C at 1.26 Å, 1 Na at 2.29 Å, 1 Nd at 2.49 Å
Volume 224.7 Å³ per formula unit, formation energy -26.61 eV per formula unit